# Crystal structures (computed, ±0.05 eV per atom)

### Mg7Mo
Space group P-6m2 (No. 187), 8 atoms in the conventional cell
Cell: a = 6.195 Å, c = 4.919 Å
Mg ×3 at 0.5015 0.0030 0.5000; neighbours 10 Mg at 3.05–3.13 Å, 2 Mo at 3.10 Å
Mg ×3 at 0.3121 0.1561 0.0000; neighbours 10 Mg at 2.90–3.29 Å, 2 Mo at 2.98 Å
Mg ×1 at 0.3333 0.6667 0.0000; neighbours 12 Mg at 3.05–3.10 Å
Mo ×1 at 0.0000 0.0000 0.5000; neighbours 12 Mg at 2.98–3.10 Å
Volume 163.5 Å³ per formula unit, formation energy 1.77 eV per formula unit

### Mg3Mo
Space group Pm-3m (No. 221), 4 atoms in the conventional cell
Cell: a = 4.183 Å
Mg ×3 at 0.0000 0.0000 0.5000; neighbours 4 Mo at 2.96 Å, 8 Mg at 2.96 Å
Mo ×1 at 0.5000 0.5000 0.5000; neighbours 12 Mg at 2.96 Å
Volume 73.2 Å³ per formula unit, formation energy 1.30 eV per formula unit
Same arrangement of atoms: LiAg3, Ca3Hg, Pt3As, Zr3Mn